## Crystal structures (calculated, from a machine-learned potential, ±3 kJ/mol per atom)

MoC4Sb2Te3O4F12
Space group Pnma (No. 62), 104 atoms in the conventional cell
Cell: a = 15.256 Å, b = 8.266 Å, c = 14.349 Å
Sb ×4 at 0.3455 0.7500 0.4458; neighbours 6 F at 1.87–1.89 Å
Sb ×4 at 0.5351 0.7500 0.7519; neighbours 6 F at 1.88 Å
Te ×4 at 0.6257 0.7500 0.4434; neighbours 2 Te at 2.72 Å, 1 Mo at 2.82 Å
Te ×8 at 0.2851 0.0846 0.6903; neighbours 2 Te at 2.72 Å, 1 Mo at 2.80 Å
Mo ×4 at 0.8105 0.7500 0.4464; neighbours 4 C at 2.01–2.07 Å, 3 Te at 2.80–2.82 Å
C ×8 at 0.3691 0.5430 0.0106; neighbours 1 O at 1.14 Å, 1 Mo at 2.03 Å
C ×4 at 0.7053 0.2500 0.0855; neighbours 1 O at 1.14 Å, 1 Mo at 2.01 Å
C ×4 at 0.0709 0.2500 0.6240; neighbours 1 O at 1.13 Å, 1 Mo at 2.07 Å
O ×8 at 0.9049 0.4295 0.5125; neighbours 1 C at 1.14 Å
O ×4 at 0.5049 0.2500 0.8401; neighbours 1 C at 1.13 Å
O ×4 at 0.7875 0.7500 0.6646; neighbours 1 C at 1.14 Å
F ×8 at 0.7707 0.5894 0.1031; neighbours 1 Sb at 1.89 Å
F ×8 at 0.9562 0.5891 0.7861; neighbours 1 Sb at 1.88 Å
F ×4 at 0.5916 0.2500 0.6660; neighbours 1 Sb at 1.87 Å
F ×4 at 0.9129 0.2500 0.1329; neighbours 1 Sb at 1.88 Å
F ×4 at 0.7806 0.7500 0.9421; neighbours 1 Sb at 1.89 Å
F ×8 at 0.9182 0.9123 0.0051; neighbours 1 Sb at 1.88 Å
F ×4 at 0.5154 0.2500 0.1288; neighbours 1 Sb at 1.88 Å
F ×8 at 0.6151 0.5897 0.7900; neighbours 1 Sb at 1.88 Å
Volume 452.4 Å³ per formula unit, formation energy -4057 kJ/mol

NaC2NS2O4F6
Space group P2_1/c (No. 14), 128 atoms in the conventional cell
Cell: a = 7.519 Å, b = 10.369 Å, c = 22.793 Å, β = 107.99 °
Na ×4 at 0.9291 0.8144 0.2557; neighbours 6 O at 2.33–2.82 Å, 1 N at 2.91 Å
Na ×4 at 0.4305 0.8990 0.2567; neighbours 6 O at 2.33–2.78 Å, 1 N at 2.87 Å
C ×4 at 0.3101 0.5246 0.4102; neighbours 3 F at 1.32 Å, 1 S at 1.84 Å
C ×4 at 0.1816 0.6859 0.0857; neighbours 3 F at 1.32 Å, 1 S at 1.84 Å
C ×4 at 0.7127 0.5059 0.0836; neighbours 3 F at 1.32 Å, 1 S at 1.84 Å
C ×4 at 0.7843 0.7044 0.4167; neighbours 3 F at 1.32 Å, 1 S at 1.84 Å
S ×4 at 0.2147 0.6309 0.1652; neighbours 2 O at 1.43 Å, 1 N at 1.57 Å, 1 C at 1.84 Å
S ×4 at 0.2829 0.5827 0.3317; neighbours 2 O at 1.43 Å, 1 N at 1.57 Å, 1 C at 1.84 Å
S ×4 at 0.6461 0.6598 0.3377; neighbours 2 O at 1.43 Å, 1 N at 1.57 Å, 1 C at 1.84 Å
S ×4 at 0.8537 0.5528 0.1619; neighbours 2 O at 1.43 Å, 1 N at 1.57 Å, 1 C at 1.84 Å
N ×4 at 0.4408 0.6860 0.3384; neighbours 2 S at 1.57 Å, 1 Na at 2.87 Å
N ×4 at 0.0578 0.5275 0.1601; neighbours 2 S at 1.57 Å, 1 Na at 2.91 Å
O ×4 at 0.6944 0.5291 0.3296; neighbours 1 S at 1.43 Å, 1 Na at 2.33 Å
O ×4 at 0.1063 0.6473 0.3139; neighbours 1 S at 1.43 Å, 1 Na at 2.33 Å
O ×4 at 0.1987 0.7460 0.1984; neighbours 1 S at 1.44 Å, 2 Na at 2.43–2.82 Å
O ×4 at 0.8112 0.4559 0.2009; neighbours 1 S at 1.44 Å, 2 Na at 2.38–2.40 Å
O ×4 at 0.8042 0.6834 0.1696; neighbours 1 S at 1.43 Å, 1 Na at 2.33 Å
O ×4 at 0.3914 0.5665 0.1826; neighbours 1 S at 1.43 Å, 1 Na at 2.36 Å
O ×4 at 0.6917 0.7573 0.2997; neighbours 1 S at 1.44 Å, 2 Na at 2.38–2.41 Å
O ×4 at 0.3006 0.4687 0.2980; neighbours 1 S at 1.44 Å, 2 Na at 2.40–2.78 Å
F ×4 at 0.3299 0.6228 0.4486; neighbours 1 C at 1.32 Å
F ×4 at 0.3314 0.7511 0.0846; neighbours 1 C at 1.32 Å
F ×4 at 0.7444 0.5863 0.0430; neighbours 1 C at 1.32 Å
F ×4 at 0.0334 0.7619 0.0673; neighbours 1 C at 1.32 Å
F ×4 at 0.4583 0.4489 0.4290; neighbours 1 C at 1.32 Å
F ×4 at 0.1574 0.5860 0.0479; neighbours 1 C at 1.32 Å
F ×4 at 0.9639 0.6959 0.4222; neighbours 1 C at 1.32 Å
F ×4 at 0.5336 0.5102 0.0795; neighbours 1 C at 1.32 Å
F ×4 at 0.7447 0.8240 0.4281; neighbours 1 C at 1.32 Å
F ×4 at 0.7453 0.6255 0.4567; neighbours 1 C at 1.32 Å
F ×4 at 0.1592 0.4581 0.4090; neighbours 1 C at 1.32 Å
F ×4 at 0.7565 0.3874 0.0718; neighbours 1 C at 1.32 Å
Volume 211.3 Å³ per formula unit, formation energy -2204 kJ/mol

## Crystal structures (±0.03 eV/atom)

Na2C2Sb5N2S2O3F9
Space group P-1 (No. 2), 50 atoms in the conventional cell
Cell: a = 6.971 Å, b = 9.374 Å, c = 13.070 Å, α = 74.66 °, β = 77.93 °, γ = 82.85 °
Na ×2 at 0.8751 0.6989 0.4587; neighbours 8 F at 2.25–2.88 Å
Na ×2 at 0.3387 0.8613 0.5837; neighbours 6 F at 2.22–2.46 Å
Sb ×2 at 0.5670 0.3593 0.6180; neighbours 3 F at 1.96–2.05 Å, 1 O at 2.19 Å
Sb ×2 at 0.2387 0.0810 0.8018; neighbours 2 F at 1.97–2.04 Å, 2 O at 1.98–2.26 Å
Sb ×2 at 0.7096 0.9609 0.7259; neighbours 1 F at 1.98 Å, 3 O at 2.01–2.33 Å
Sb ×2 at 0.4654 0.6593 0.8589; neighbours 1 F at 1.95 Å, 2 O at 1.99–2.03 Å, 1 N at 2.51 Å
Sb ×2 at 0.9740 0.5742 0.7356; neighbours 2 F at 1.96–1.99 Å, 1 O at 1.96 Å, 1 N at 2.47 Å
C ×2 at 0.7404 0.2620 0.8745; neighbours 1 N at 1.19 Å, 1 S at 1.62 Å
C ×2 at 0.9532 0.7149 0.9554; neighbours 1 N at 1.18 Å, 1 S at 1.63 Å
S ×2 at 0.7468 0.0845 0.9281; neighbours 1 C at 1.62 Å
S ×2 at 0.7409 0.6966 0.0375; neighbours 1 C at 1.63 Å
N ×2 at 0.7320 0.3918 0.8363; neighbours 1 C at 1.19 Å, 1 Sb at 2.47 Å
N ×2 at 0.1019 0.7299 0.8921; neighbours 1 C at 1.18 Å, 1 Sb at 2.51 Å
O ×2 at 0.5046 0.1422 0.7266; neighbours 3 Sb at 1.98–2.19 Å
O ×2 at 0.4537 0.8792 0.8092; neighbours 3 Sb at 1.99–2.26 Å
O ×2 at 0.7362 0.7022 0.7692; neighbours 3 Sb at 1.96–2.33 Å
F ×2 at 0.4659 0.2639 0.5256; neighbours 1 Sb at 1.96 Å, 2 Na at 2.22–2.33 Å
F ×2 at 0.8147 0.2331 0.5995; neighbours 1 Sb at 1.98 Å, 1 Na at 2.25 Å
F ×2 at 0.7007 0.4725 0.4679; neighbours 1 Sb at 2.05 Å, 1 Na at 2.54 Å
F ×2 at 0.1868 0.0293 0.6741; neighbours 1 Sb at 1.97 Å, 2 Na at 2.25–2.72 Å
F ×2 at 0.1615 0.2870 0.7141; neighbours 1 Sb at 2.04 Å, 1 Na at 2.29 Å
F ×2 at 0.6395 0.9509 0.5888; neighbours 1 Sb at 1.98 Å, 2 Na at 2.37–2.46 Å
F ×2 at 0.3921 0.6478 0.7256; neighbours 1 Sb at 1.95 Å, 1 Na at 2.39 Å
F ×2 at 0.8799 0.5266 0.6182; neighbours 1 Sb at 1.96 Å, 2 Na at 2.28–2.81 Å
F ×2 at 0.0471 0.7593 0.6235; neighbours 1 Sb at 1.99 Å, 2 Na at 2.26–2.88 Å
Volume 401.6 Å³ per formula unit, formation energy −1.636 eV/atom

---

ZrCPNO3F3
Space group P1 (No. 1), 20 atoms in the conventional cell
Cell: a = 5.404 Å, b = 6.202 Å, c = 9.624 Å, α = 97.31 °, β = 96.00 °, γ = 93.83 °
Zr ×1 at 0.0215 0.5209 0.4915; neighbours 4 F at 1.90–2.00 Å, 2 O at 2.31–2.45 Å
Zr ×1 at 0.9758 0.5018 1.0000; neighbours 2 F at 1.92 Å, 4 O at 2.11–2.21 Å
P ×1 at 0.5482 0.6715 0.2232; neighbours 3 O at 1.49–1.59 Å, 1 C at 1.76 Å
P ×1 at 0.4250 0.3183 0.7950; neighbours 3 O at 1.48–1.56 Å, 1 C at 1.75 Å
C ×1 at 0.5107 0.9276 0.3160; neighbours 1 N at 1.16 Å, 1 P at 1.76 Å
C ×1 at 0.5323 0.0610 0.7482; neighbours 1 N at 1.16 Å, 1 P at 1.75 Å
N ×1 at 0.4619 0.0879 0.3787; neighbours 1 C at 1.16 Å
N ×1 at 0.6037 0.8899 0.7248; neighbours 1 C at 1.16 Å
O ×1 at 0.7709 0.6839 0.1428; neighbours 1 P at 1.50 Å, 1 Zr at 2.12 Å
O ×1 at 0.2002 0.2854 0.8724; neighbours 1 P at 1.51 Å, 1 Zr at 2.21 Å
O ×1 at 0.6324 0.5169 0.3357; neighbours 1 P at 1.59 Å, 1 Zr at 2.45 Å
O ×1 at 0.2888 0.3897 0.6587; neighbours 1 P at 1.56 Å, 1 Zr at 2.31 Å
O ×1 at 0.3018 0.5922 0.1423; neighbours 1 P at 1.49 Å, 1 Zr at 2.11 Å
O ×1 at 0.6345 0.4731 0.8642; neighbours 1 P at 1.48 Å, 1 Zr at 2.13 Å
F ×1 at 0.3760 0.6170 0.4740; neighbours 1 Zr at 2.00 Å
F ×1 at 0.8103 0.3752 0.6056; neighbours 1 Zr at 1.92 Å
F ×1 at 0.0197 0.3447 0.3139; neighbours 1 Zr at 1.91 Å
F ×1 at 0.9553 0.8194 0.4993; neighbours 1 Zr at 1.90 Å
F ×1 at 0.0830 0.7030 0.8779; neighbours 1 Zr at 1.92 Å
F ×1 at 0.8480 0.2206 0.0358; neighbours 1 Zr at 1.92 Å
Volume 158.6 Å³ per formula unit, formation energy −2.005 eV/atom